Crystal structure (computed, from a machine-learned potential, ±3 kJ/mol per atom)

### CoAl3P4O16
Space group C2/c (No. 15), 192 atoms in the conventional cell
Cell: a = 9.913 Å, b = 14.410 Å, c = 28.220 Å, β = 90.60 °
Al ×8 at 0.8504 0.0040 0.6932
Al ×8 at 0.6542 0.9828 0.5564
Al ×8 at 0.1616 0.8494 0.6164
Co ×8 at 0.6573 0.1340 0.8660
P ×8 at 0.1586 0.8517 0.8862
P ×8 at 0.8368 0.0000 0.8034
P ×8 at 0.3421 0.9749 0.5551
P ×8 at 0.6691 0.1383 0.6347
O ×8 at 0.5220 0.1393 0.6503
O ×8 at 0.8169 0.9757 0.7514
O ×8 at 0.1841 0.9071 0.8412
O ×8 at 0.5193 0.4668 0.1874
O ×8 at 0.7539 0.0972 0.6746
O ×8 at 0.2515 0.8955 0.5698
O ×8 at 0.7090 0.2529 0.8789
O ×8 at 0.1922 0.9138 0.6673
O ×8 at 0.7158 0.2368 0.6254
O ×8 at 0.2362 0.8946 0.9274
O ×8 at 0.7396 0.0778 0.8161
O ×8 at 0.6866 0.0815 0.5897
O ×8 at 0.4883 0.9494 0.5662
O ×8 at 0.3234 0.9915 0.5025
O ×8 at 0.6980 0.0635 0.9185
O ×8 at 0.5091 0.3512 0.8977
Volume 503.9 Å³ per formula unit, formation energy -6243 kJ/mol

---

Crystal structures (±5 kJ/mol per atom)

### CoAl2O4
Space group R3m (No. 160), 168 atoms in the conventional cell
Cell: a = 5.702 Å, c = 56.141 Å
Al ×3 at 0.6667 0.3333 0.0219
Al ×9 at 0.1633 0.8367 0.0520
Al ×3 at 0.3333 0.6667 0.1048
Al ×9 at 0.8314 0.1686 0.1359
Al ×9 at 0.4999 0.5001 0.2190
Al ×3 at 0.6667 0.3333 0.1777
Al ×9 at 0.1647 0.8353 0.3016
Al ×3 at 0.3333 0.6667 0.2604
Co ×3 at 0.6667 0.3333 0.3323
Co ×3 at 0.3333 0.6667 0.0095
Co ×3 at 0.6667 0.3333 0.0830
Co ×3 at 0.0000 0.0000 0.0937
Co ×3 at 0.0000 0.0000 0.1873
Co ×3 at 0.3333 0.6667 0.1670
Co ×3 at 0.6667 0.3333 0.2716
Co ×3 at 0.0000 0.0000 0.2496
O ×9 at 0.0109 0.5055 0.0336
O ×3 at 0.3333 0.6667 0.0717
O ×9 at 0.8470 0.1530 0.0700
O ×9 at 0.6693 0.8347 0.1171
O ×3 at 0.0000 0.0000 0.0340
O ×3 at 0.0000 0.0000 0.1517
O ×9 at 0.5202 0.4798 0.1556
O ×9 at 0.3710 0.1855 0.1993
O ×3 at 0.6667 0.3333 0.1183
O ×3 at 0.6667 0.3333 0.2362
O ×9 at 0.1862 0.8138 0.2383
O ×9 at 0.0437 0.5219 0.2824
O ×3 at 0.3333 0.6667 0.3226
O ×3 at 0.3333 0.6667 0.2016
O ×9 at 0.8457 0.1543 0.3191
O ×3 at 0.0000 0.0000 0.2838
Volume 65.9 Å³ per formula unit, formation energy −1937 kJ/mol

---

### BaRu2Sb2
Space group I4/mmm (No. 139), 10 atoms in the conventional cell
Cell: a = 4.467 Å, c = 11.768 Å
Ba ×2 at 0.5000 0.5000 0.5000
Sb ×4 at 0.5000 0.5000 0.1402
Ru ×4 at 0.0000 0.5000 0.2500
Volume 117.4 Å³ per formula unit, formation energy −240 kJ/mol

---

### Li2FeP4O12
Space group Pnma (No. 62), 76 atoms in the conventional cell
Cell: a = 9.303 Å, b = 9.241 Å, c = 9.977 Å
Li ×8 at 0.5078 0.9013 0.3257
Fe ×4 at 0.4887 0.2500 0.3033
P ×4 at 0.6935 0.2500 0.8925
P ×8 at 0.2085 0.0376 0.3881
P ×4 at 0.2259 0.7500 0.5185
O ×4 at 0.3513 0.2500 0.6260
O ×4 at 0.6386 0.7500 0.8585
O ×8 at 0.1459 0.3840 0.5173
O ×8 at 0.6159 0.0704 0.2297
O ×8 at 0.1332 0.5607 0.8785
O ×4 at 0.1142 0.2500 0.0284
O ×8 at 0.3261 0.1241 0.9229
O ×4 at 0.9020 0.7500 0.2741
Volume 214.4 Å³ per formula unit, formation energy −4491 kJ/mol

---

Polymorphs of Co2AlS4 (±5 kJ/mol)

a) Imma, 114.1 Å³ per formula unit, energy above the lowest 37.2 kJ/mol; a = 6.871 Å, b = 6.987 Å, c = 9.503 Å
   Al (0.500, 0.500, 0.000): 6 S at 2.36–2.42 Å
   Co (0.250, 0.750, 0.750): 6 S at 2.28 Å
   Co (0.000, 0.500, 0.000): 6 S at 2.41–2.49 Å
   S (0.000, 0.967, 0.747): 3 Co at 2.29–2.41 Å, 1 Al at 2.36 Å
   S (0.758, 0.250, 0.490): 3 Co at 2.28–2.49 Å, 2 Al at 2.42 Å

b) Fd-3m, 110.2 Å³ per formula unit, energy above the lowest 0.0 kJ/mol; a = 9.588 Å; origin choice 2
   Al (0.625, 0.625, 0.125): 4 S at 2.27 Å
   Co (0.000, 0.750, 0.250): 6 S at 2.29 Å
   S (0.238, 0.012, 0.512): 1 Al at 2.27 Å, 3 Co at 2.29 Å

---

Polymorphs of Li2CoAlO4

1) P2_1/c, 83.7 Å³ per formula unit, relative energy 109.4 kJ/mol
   Li: 4 O at 1.94–1.99 Å
   Li: 4 O at 1.92–2.08 Å
   Al: 4 O at 1.76 Å
   Co: 4 O at 1.83–1.89 Å
   O: 1 Al at 1.76 Å, 1 Co at 1.87 Å, 2 Li at 1.92–1.97 Å
   O: 1 Al at 1.77 Å, 1 Co at 1.84 Å, 2 Li at 1.95–1.99 Å
   O: 1 Al at 1.77 Å, 1 Co at 1.83 Å, 2 Li at 1.95–2.08 Å
   O: 1 Al at 1.76 Å, 1 Co at 1.89 Å, 2 Li at 1.94–1.97 Å
2) Pc, 82.9 Å³ per formula unit, relative energy 104.1 kJ/mol
   Li: 4 O at 1.96–1.98 Å
   Li: 4 O at 1.94–2.00 Å
   Al: 4 O at 1.76 Å
   Co: 4 O at 1.85–1.88 Å
   O: 1 Al at 1.77 Å, 1 Co at 1.86 Å, 2 Li at 1.94–1.97 Å
   O: 1 Al at 1.76 Å, 1 Co at 1.88 Å, 2 Li at 1.97 Å
   O: 1 Al at 1.77 Å, 1 Co at 1.85 Å, 2 Li at 1.96–2.00 Å
   O: 1 Al at 1.76 Å, 1 Co at 1.85 Å, 2 Li at 1.98 Å
3) Pnma, 85.2 Å³ per formula unit, relative energy 119.1 kJ/mol
   Li: 4 O at 1.92–2.11 Å
   Al: 4 O at 1.75–1.77 Å
   Co: 4 O at 1.84–1.89 Å
   O: 1 Al at 1.77 Å, 1 Co at 1.84 Å, 2 Li at 1.92–2.11 Å
   O: 1 Al at 1.76 Å, 1 Co at 1.87 Å, 2 Li at 1.94 Å
   O: 1 Al at 1.75 Å, 1 Co at 1.89 Å, 2 Li at 1.93 Å
4) C2/m, 63.1 Å³ per formula unit, relative energy 0.0 kJ/mol
   Li: 6 O at 2.05–2.11 Å
   Al: 6 O at 1.89 Å
   Co: 6 O at 1.91 Å
   O: 1 Al at 1.89 Å, 2 Co at 1.91 Å, 3 Li at 2.05–2.11 Å
   O: 2 Al at 1.90 Å, 1 Co at 1.92 Å, 3 Li at 2.06–2.11 Å
5) C222_1, 86.2 Å³ per formula unit, relative energy 112.3 kJ/mol
   Li: 4 O at 1.92–2.05 Å
   Li: 4 O at 1.93–2.02 Å
   Al: 4 O at 1.76 Å
   Co: 4 O at 1.84–1.86 Å
   O: 1 Al at 1.76 Å, 1 Co at 1.86 Å, 2 Li at 1.92–2.02 Å
   O: 1 Al at 1.77 Å, 1 Co at 1.84 Å, 2 Li at 1.93–2.05 Å
6) P2_1/c, 84.6 Å³ per formula unit, relative energy 113.2 kJ/mol
   Li: 4 O at 1.93–2.02 Å
   Li: 4 O at 1.93–2.10 Å
   Al: 4 O at 1.76 Å
   Co: 4 O at 1.84–1.88 Å
   O: 1 Al at 1.76 Å, 1 Co at 1.88 Å, 2 Li at 1.93–1.96 Å
   O: 1 Al at 1.77 Å, 1 Co at 1.85 Å, 2 Li at 1.93–2.02 Å
   O: 1 Al at 1.76 Å, 1 Co at 1.84 Å, 2 Li at 1.95–2.10 Å
   O: 1 Al at 1.76 Å, 1 Co at 1.87 Å, 2 Li at 1.94 Å
7) P2_1/c, 76.9 Å³ per formula unit, relative energy 108.3 kJ/mol
   Li: 5 O at 1.95–2.10 Å
   Li: 5 O at 1.98–2.08 Å
   Al: 5 O at 1.77–1.95 Å
   Co: 5 O at 1.81–2.10 Å
   O: 1 Al at 1.77 Å, 3 Li at 1.95–1.98 Å, 1 Co at 1.98 Å
   O: 2 Al at 1.81–1.91 Å, 2 Li at 2.01–2.03 Å, 1 Co at 2.10 Å
   O: 1 Co at 1.81 Å, 1 Al at 1.81 Å, 3 Li at 2.00–2.10 Å
   O: 2 Co at 1.91 Å, 1 Al at 1.95 Å, 2 Li at 2.04–2.09 Å
8) Pmn2_1, 82.0 Å³ per formula unit, relative energy 107.2 kJ/mol
   Li: 4 O at 1.94–1.99 Å
   Al: 4 O at 1.77 Å
   Co: 4 O at 1.85–1.88 Å
   O: 1 Al at 1.77 Å, 1 Co at 1.87 Å, 2 Li at 1.95 Å
   O: 1 Al at 1.77 Å, 1 Co at 1.88 Å, 2 Li at 1.94 Å
   O: 1 Al at 1.77 Å, 1 Co at 1.85 Å, 2 Li at 1.95–1.99 Å

---

Crystal structure (±0.05 eV per atom)

CuAl3
Space group P4/mmm (No. 123), 4 atoms in the conventional cell
Cell: a = 2.790 Å, c = 7.623 Å
Al ×1 at 0.0000 0.0000 0.5000
Al ×2 at 0.5000 0.5000 0.2243
Cu ×1 at 0.0000 0.0000 0.0000
Volume 59.3 Å³ per formula unit, formation energy -0.33 eV per formula unit

---

Crystal structures (±1.2 kcal/mol per atom)

CuAl
Space group Pm-3m (No. 221), 2 atoms in the conventional cell
Cell: a = 2.972 Å
Al ×1 at 0.0000 0.0000 0.0000; neighbours 8 Cu at 2.57 Å, 6 Al at 2.97 Å
Cu ×1 at 0.5000 0.5000 0.5000; neighbours 8 Al at 2.57 Å, 6 Cu at 2.97 Å
Volume 26.3 Å³ per formula unit, formation energy -6 kcal/mol

Cu9Al4
Space group P-43m (No. 215), 52 atoms in the conventional cell
Cell: a = 8.663 Å
Al ×4 at 0.6222 0.6222 0.6222; neighbours 10 Cu at 2.51–3.04 Å, 3 Al at 2.99 Å
Al ×12 at 0.3102 0.9664 0.6898; neighbours 11 Cu at 2.45–2.79 Å
Cu ×4 at 0.8246 0.1754 0.1754; neighbours 4 Al at 2.45–3.04 Å, 9 Cu at 2.56–2.65 Å
Cu ×6 at 0.1446 0.5000 0.5000; neighbours 7 Cu at 2.51–2.78 Å, 6 Al at 2.51–2.79 Å
Cu ×6 at 0.3543 0.0000 0.0000; neighbours 9 Cu at 2.46–2.70 Å, 4 Al at 2.73 Å
Cu ×12 at 0.8171 0.8171 0.5293; neighbours 8 Cu at 2.46–3.21 Å, 5 Al at 2.52–2.58 Å
Cu ×4 at 0.3308 0.6692 0.6692; neighbours 6 Cu at 2.50–2.63 Å, 6 Al at 2.59 Å
Cu ×4 at 0.1056 0.8944 0.8944; neighbours 9 Cu at 2.51–2.59 Å, 3 Al at 2.58 Å
Volume 162.5 Å³ per formula unit, formation energy -64 kcal/mol